# Crystal structure (computed, ±0.03 eV per atom)

### Rb2GeSe3
Space group C2/m (No. 12), 24 atoms in the conventional cell
Cell: a = 13.820 Å, b = 7.065 Å, c = 9.926 Å, β = 124.56 °
Rb ×4; neighbours 9 Se at 3.42–4.34 Å
Rb ×4; neighbours 7 Se at 3.35–3.60 Å
Ge ×4; neighbours 4 Se at 2.29–2.42 Å
Se ×4; neighbours 1 Ge at 2.30 Å, 5 Rb at 3.35–3.57 Å
Se ×4; neighbours 2 Ge at 2.42 Å, 6 Rb at 3.60–4.34 Å
Se ×4; neighbours 1 Ge at 2.29 Å, 5 Rb at 3.44–3.55 Å
Volume 199.5 Å³ per formula unit, formation energy -6.18 eV per formula unit

# Crystal structures (±0.05 eV/atom)

### NaSr2Nb5O15
Space group Cm (No. 8), 92 atoms in the conventional cell
Cell: a = 17.849 Å, b = 17.515 Å, c = 3.948 Å, β = 90.44 °
Na ×2; neighbours 5 O at 2.35–2.90 Å
Na ×2; neighbours 4 O at 2.44–2.77 Å
Sr ×4; neighbours 11 O at 2.56–3.30 Å
Sr ×4; neighbours 12 O at 2.55–2.94 Å
Nb ×4; neighbours 6 O at 1.85–2.21 Å
Nb ×4; neighbours 6 O at 1.86–2.20 Å
Nb ×4; neighbours 6 O at 1.85–2.09 Å
Nb ×4; neighbours 6 O at 1.85–2.17 Å
Nb ×2; neighbours 6 O at 1.78–2.16 Å
Nb ×2; neighbours 6 O at 1.82–2.13 Å
O ×2; neighbours 2 Nb at 1.96 Å, 1 Na at 2.35 Å
O ×2; neighbours 2 Nb at 1.95 Å, 1 Na at 2.51 Å
O ×4; neighbours 2 Nb at 1.89–2.20 Å, 2 Sr at 2.65–2.77 Å
O ×4; neighbours 2 Nb at 1.85–2.12 Å, 1 Sr at 2.66 Å
O ×4; neighbours 2 Nb at 1.90–2.09 Å, 2 Sr at 2.65–2.81 Å
O ×4; neighbours 2 Nb at 1.88–2.09 Å, 2 Sr at 2.73–2.76 Å
O ×4; neighbours 2 Nb at 1.85–2.13 Å, 1 Sr at 2.62 Å
O ×4; neighbours 2 Nb at 1.85–2.05 Å, 2 Sr at 3.17–3.30 Å
O ×4; neighbours 2 Nb at 1.90–2.09 Å, 2 Sr at 2.56–2.67 Å
O ×4; neighbours 2 Nb at 1.92–1.96 Å, 1 Na at 2.44 Å
O ×4; neighbours 2 Nb at 1.88–2.00 Å, 1 Na at 2.44 Å
O ×4; neighbours 2 Nb at 1.98–2.00 Å, 2 Sr at 2.55–2.67 Å
O ×4; neighbours 2 Nb at 2.02–2.04 Å, 4 Sr at 2.74–2.94 Å
O ×4; neighbours 2 Nb at 1.85–2.21 Å, 2 Sr at 2.67–2.78 Å
O ×4; neighbours 2 Nb at 1.86–2.17 Å, 2 Sr at 2.70–2.83 Å, 1 Na at 2.90 Å
O ×2; neighbours 2 Nb at 1.78–2.16 Å, 1 Na at 2.77 Å
O ×2; neighbours 2 Nb at 1.82–2.13 Å, 2 Sr at 3.10 Å
Volume 308.6 Å³ per formula unit, formation energy -2.985 eV/atom

---

### Sm3InN
Space group Pm-3m (No. 221), 5 atoms in the conventional cell
Cell: a = 4.892 Å
Sm ×3; neighbours 2 N at 2.45 Å, 8 Sm at 3.46 Å, 4 In at 3.46 Å
In ×1; neighbours 12 Sm at 3.46 Å
N ×1; neighbours 6 Sm at 2.45 Å
Volume 117.1 Å³ per formula unit, formation energy -1.036 eV/atom

---

### SiO2
Space group Cmc2_1 (No. 36), 96 atoms in the conventional cell
Cell: a = 8.787 Å, b = 19.071 Å, c = 10.114 Å
Si ×8; neighbours 4 O at 1.60 Å
Si ×8; neighbours 4 O at 1.59–1.61 Å
Si ×8; neighbours 4 O at 1.60–1.62 Å
Si ×8; neighbours 4 O at 1.60 Å
O ×8; neighbours 2 Si at 1.61 Å
O ×8; neighbours 2 Si at 1.60 Å
O ×8; neighbours 2 Si at 1.61 Å
O ×8; neighbours 2 Si at 1.61 Å
O ×4; neighbours 2 Si at 1.60 Å
O ×4; neighbours 2 Si at 1.59 Å
O ×8; neighbours 2 Si at 1.61 Å
O ×8; neighbours 2 Si at 1.60 Å
O ×4; neighbours 2 Si at 1.61 Å
O ×4; neighbours 2 Si at 1.61 Å
Volume 53.0 Å³ per formula unit, formation energy -3.150 eV/atom

---

### RbMgN
Space group Pnma (No. 62), 12 atoms in the conventional cell
Cell: a = 10.549 Å, b = 3.867 Å, c = 6.857 Å
Rb ×4; neighbours 4 N at 3.05–3.35 Å
Mg ×4; neighbours 3 N at 2.00–2.17 Å
N ×4; neighbours 3 Mg at 2.00–2.17 Å, 4 Rb at 3.05–3.35 Å
Volume 69.9 Å³ per formula unit, formation energy -0.171 eV/atom

---

### Ca5Sn4S13
Space group P1 (No. 1), 22 atoms in the conventional cell
Cell: a = 4.347 Å, b = 6.796 Å, c = 19.666 Å, α = 93.68 °, β = 94.42 °, γ = 105.31 °
Ca ×1; neighbours 6 S at 2.74–3.03 Å
Ca ×1; neighbours 7 S at 2.76–3.49 Å
Ca ×1; neighbours 6 S at 2.68–3.06 Å
Ca ×1; neighbours 7 S at 2.82–3.02 Å
Ca ×1; neighbours 6 S at 2.75–2.99 Å
Sn ×1; neighbours 6 S at 2.54–3.42 Å
Sn ×1; neighbours 4 S at 2.38–2.44 Å
Sn ×1; neighbours 4 S at 2.34–2.47 Å
Sn ×1; neighbours 5 S at 2.32–2.76 Å
S ×1; neighbours 3 Sn at 2.44–3.38 Å, 2 Ca at 2.95–3.03 Å
S ×1; neighbours 1 S at 2.11 Å, 2 Sn at 2.47–3.42 Å, 1 Ca at 2.97 Å
S ×1; neighbours 2 Sn at 2.38–2.76 Å, 2 Ca at 2.99–3.02 Å
S ×1; neighbours 1 Sn at 2.41 Å, 4 Ca at 2.85–3.49 Å
S ×1; neighbours 1 Sn at 2.44 Å, 3 Ca at 2.68–2.78 Å
S ×1; neighbours 1 Sn at 2.54 Å, 3 Ca at 2.74–2.85 Å
S ×1; neighbours 1 Sn at 2.38 Å, 3 Ca at 2.79–2.93 Å
S ×1; neighbours 1 Sn at 2.38 Å, 3 Ca at 2.75–3.01 Å
S ×1; neighbours 1 S at 2.11 Å, 2 Sn at 2.68–3.36 Å, 1 Ca at 2.91 Å
S ×1; neighbours 1 Sn at 2.34 Å, 3 Ca at 2.84–2.99 Å
S ×1; neighbours 2 Sn at 2.50 Å, 2 Ca at 2.82–2.94 Å
S ×1; neighbours 1 Sn at 2.32 Å, 2 Ca at 2.85–2.89 Å
S ×1; neighbours 1 Sn at 2.38 Å, 3 Ca at 2.76–2.99 Å
Volume 556.6 Å³ per formula unit, formation energy -1.240 eV/atom

---

### EuPaO4
Space group P4/mmm (No. 123), 6 atoms in the conventional cell
Cell: a = 3.794 Å, c = 5.419 Å
Eu ×1; neighbours 8 O at 2.37 Å
Pa ×1; neighbours 8 O at 2.29 Å
O ×4; neighbours 2 Pa at 2.29 Å, 2 Eu at 2.37 Å
Volume 78.0 Å³ per formula unit, formation energy -3.895 eV/atom

---

### Al2CrN3
Space group Cmc2_1 (No. 36), 24 atoms in the conventional cell
Cell: a = 9.388 Å, b = 5.583 Å, c = 4.925 Å
Al ×8; neighbours 4 N at 1.87–1.89 Å
Cr ×4; neighbours 4 N at 1.95–1.99 Å
N ×8; neighbours 3 Al at 1.87–1.89 Å, 1 Cr at 1.99 Å
N ×4; neighbours 2 Al at 1.89 Å, 2 Cr at 1.95–1.98 Å
Volume 64.5 Å³ per formula unit, formation energy -1.029 eV/atom

---

### BaCaEuWO6
Space group P-1 (No. 2), 20 atoms in the conventional cell
Cell: a = 5.853 Å, b = 5.856 Å, c = 8.266 Å, α = 89.54 °, β = 89.60 °, γ = 89.76 °
Ba ×2; neighbours 12 O at 2.68–3.47 Å
Ca ×1; neighbours 6 O at 2.27–2.29 Å
Ca ×1; neighbours 6 O at 2.27–2.30 Å
Eu ×2; neighbours 10 O at 2.54–3.29 Å
W ×1; neighbours 6 O at 1.92 Å
W ×1; neighbours 6 O at 1.92–1.93 Å
O ×2; neighbours 1 W at 1.93 Å, 1 Ca at 2.29 Å, 2 Eu at 2.58–3.07 Å, 2 Ba at 2.78–3.38 Å
O ×2; neighbours 1 W at 1.92 Å, 1 Ca at 2.27 Å, 2 Ba at 2.69–2.84 Å, 2 Eu at 2.92–3.29 Å
O ×2; neighbours 1 W at 1.92 Å, 1 Ca at 2.27 Å, 2 Ba at 2.69–2.92 Å, 2 Eu at 2.84–3.29 Å
O ×2; neighbours 1 W at 1.93 Å, 1 Ca at 2.30 Å, 2 Eu at 2.56–2.94 Å, 2 Ba at 2.85–3.47 Å
O ×2; neighbours 1 W at 1.93 Å, 1 Ca at 2.29 Å, 1 Eu at 2.54 Å, 2 Ba at 2.96 Å
O ×2; neighbours 1 W at 1.92 Å, 1 Ca at 2.28 Å, 1 Eu at 2.57 Å, 2 Ba at 2.68–3.22 Å
Volume 141.7 Å³ per formula unit, formation energy -3.060 eV/atom